## Crystal structures of GdPt2Si2 (computed, from a machine-learned potential, ±3 kJ/mol)

A) I4/mmm, 87.3 Å³ per formula unit, energy above the lowest 48.9 kJ/mol; a = 4.222 Å, c = 9.789 Å
   Gd (0.000, 0.000, 0.000): 8 Si at 3.23 Å, 10 Pt at 3.27–3.57 Å, 4 Gd at 4.22 Å
   Si (0.000, 0.500, 0.750): 4 Pt at 2.39 Å, 4 Gd at 3.23 Å
   Pt (0.000, 0.000, 0.635): 4 Si at 2.39 Å, 1 Pt at 2.65 Å, 5 Gd at 3.27–3.57 Å

B) I4/mmm, 84.5 Å³ per formula unit, energy above the lowest 32.6 kJ/mol; a = 4.129 Å, c = 9.912 Å
   Gd (0.000, 0.000, 0.000): 10 Si at 3.14–3.79 Å, 8 Pt at 3.23 Å, 4 Gd at 4.13 Å
   Si (0.000, 0.000, 0.617): 1 Si at 2.33 Å, 4 Pt at 2.45 Å, 5 Gd at 3.14–3.79 Å
   Pt (0.500, 0.000, 0.750): 4 Si at 2.45 Å, 4 Pt at 2.92 Å, 4 Gd at 3.23 Å

C) P4/nmm, 84.9 Å³ per formula unit, energy above the lowest 0.0 kJ/mol; a = 4.158 Å, c = 9.823 Å; origin choice 2
   Gd (0.750, 0.750, 0.746): 9 Si at 3.17–3.82 Å, 9 Pt at 3.18–3.63 Å, 4 Gd at 4.16 Å
   Si (0.750, 0.750, 0.135): 5 Pt at 2.38–2.47 Å, 5 Gd at 3.17–3.82 Å
   Si (0.250, 0.750, 0.500): 4 Pt at 2.41 Å, 4 Gd at 3.19 Å
   Pt (0.750, 0.750, 0.377): 5 Si at 2.38–2.41 Å, 5 Gd at 3.18–3.63 Å
   Pt (0.750, 0.250, 0.000): 4 Si at 2.47 Å, 4 Pt at 2.94 Å, 4 Gd at 3.25 Å

## Crystal structures of Rb3GdF6 (±6 kJ/mol)

A) Fm-3m, 221.1 Å³ per formula unit, energy above the lowest 0.0 kJ/mol; a = 9.598 Å
   Rb (0.250, 0.250, 0.750): 12 F at 3.40 Å
   Rb (0.000, 0.000, 0.000): 6 F at 2.61 Å
   Gd (0.000, 0.000, 0.500): 6 F at 2.19 Å
   F (0.728, 0.000, 0.000): 1 Gd at 2.19 Å, 5 Rb at 2.61–3.40 Å
B) I4/mmm, 239.6 Å³ per formula unit, energy above the lowest 41.0 kJ/mol; a = 7.071 Å, c = 9.582 Å
   Rb (0.000, 0.500, 0.250): 8 F at 2.75–3.54 Å
   Rb (0.000, 0.000, 0.500): 2 F at 2.56 Å
   Gd (0.500, 0.500, 0.500): 6 F at 2.19–2.23 Å
   F (0.809, 0.500, 0.500): 1 Gd at 2.19 Å, 2 Rb at 2.75 Å
   F (0.500, 0.500, 0.733): 1 Gd at 2.23 Å, 5 Rb at 2.56–3.54 Å

## Isostructural Rb2RGdCl6, R = Li, Na and K, Fm-3m (No. 225) (±0.7 kcal/mol per atom)

- Rb2LiGdCl6: a 10.292 Å, R–Cl distance 2.51 Å, energy of formation -557 kcal/mol
- Rb2NaGdCl6: a 10.605 Å, R–Cl distance 2.67 Å, energy of formation -556 kcal/mol
- Rb2KGdCl6: a 11.082 Å, R–Cl distance 2.91 Å, energy of formation -552 kcal/mol

## Crystal structures of Sr2Cu2GdRuO8 (±2 kcal/mol)

a) P4/mbm, 167.8 Å³ per formula unit, relative energy 0.0 kcal/mol
   Sr: 12 O at 2.60–3.25 Å
   Gd: 8 O at 2.40 Å
   Cu: 5 O at 1.92–2.18 Å
   Ru: 6 O at 1.92–1.97 Å
   O: 1 Ru at 1.92 Å, 1 Cu at 2.18 Å, 4 Sr at 2.71 Å
   O: 2 Ru at 1.97 Å, 4 Sr at 2.60–3.25 Å
   O: 2 Cu at 1.92 Å, 2 Gd at 2.40 Å, 2 Sr at 2.84 Å

b) P4/mmm, 168.6 Å³ per formula unit, relative energy 7.3 kcal/mol
   Sr: 12 O at 2.73–2.87 Å
   Gd: 8 O at 2.41 Å
   Cu: 5 O at 1.93–2.15 Å
   Ru: 6 O at 1.91 Å
   O: 2 Ru at 1.92 Å, 4 Sr at 2.87 Å
   O: 1 Ru at 1.91 Å, 1 Cu at 2.15 Å, 4 Sr at 2.73 Å
   O: 2 Cu at 1.93 Å, 2 Gd at 2.41 Å, 2 Sr at 2.86 Å

## Crystal structures of Sr2GdRuO6 (±6 kJ/mol)

a) P2_1/c, 137.2 Å³ per formula unit, energy above the lowest 0.0 kJ/mol
   Sr: 10 O at 2.52–3.30 Å
   Gd: 6 O at 2.24 Å
   Ru: 6 O at 1.95 Å
   O: 1 Ru at 1.95 Å, 1 Gd at 2.24 Å, 4 Sr at 2.52–3.30 Å
   O: 1 Ru at 1.96 Å, 1 Gd at 2.25 Å, 3 Sr at 2.53–2.86 Å
   O: 1 Ru at 1.95 Å, 1 Gd at 2.24 Å, 3 Sr at 2.53–2.90 Å
b) I4/m, 137.4 Å³ per formula unit, energy above the lowest 12.3 kJ/mol
   Sr: 12 O at 2.60–3.27 Å
   Gd: 6 O at 2.22–2.23 Å
   Ru: 6 O at 1.94 Å
   O: 1 Ru at 1.95 Å, 1 Gd at 2.22 Å, 4 Sr at 2.88 Å
   O: 1 Ru at 1.94 Å, 1 Gd at 2.23 Å, 4 Sr at 2.60–3.27 Å
c) C2/m, 137.5 Å³ per formula unit, energy above the lowest 6.6 kJ/mol
   Sr: 12 O at 2.51–3.35 Å
   Gd: 6 O at 2.23 Å
   Ru: 6 O at 1.95 Å
   O: 1 Ru at 1.95 Å, 1 Gd at 2.24 Å, 4 Sr at 2.51–3.35 Å
   O: 1 Ru at 1.95 Å, 1 Gd at 2.23 Å, 4 Sr at 2.59–3.28 Å

## Relaxed crystal structures (±5 kJ/mol per atom)

GdRu2B2
Space group Fddd (No. 70), 40 atoms in the conventional cell
Cell: a = 6.550 Å, b = 8.946 Å, c = 9.752 Å
Gd ×8; neighbours 6 B at 2.79–2.99 Å, 10 Ru at 2.98–3.54 Å, 4 Gd at 3.69 Å
B ×16; neighbours 4 Ru at 2.05–2.15 Å, 3 Gd at 2.79–2.99 Å
Ru ×16; neighbours 4 B at 2.05–2.15 Å, 3 Ru at 2.68–2.78 Å, 5 Gd at 2.98–3.54 Å
Volume 71.4 Å³ per formula unit, formation energy -233 kJ/mol

Mg14ZnCO16
Space group Pmm2 (No. 25), 32 atoms in the conventional cell
Cell: a = 8.490 Å, b = 8.535 Å, c = 4.142 Å
Mg ×1; neighbours 6 O at 2.07–2.11 Å
Mg ×1; neighbours 6 O at 2.00–2.14 Å
Mg ×2; neighbours 6 O at 2.01–2.32 Å
Mg ×2; neighbours 6 O at 2.07–2.17 Å
Mg ×2; neighbours 6 O at 2.07–2.16 Å
Mg ×2; neighbours 6 O at 2.01–2.33 Å
Mg ×4; neighbours 6 O at 2.07–2.16 Å
Zn ×1; neighbours 6 O at 2.01–2.19 Å
C ×1; neighbours 1 O at 1.21 Å
O ×2; neighbours 5 Mg at 2.07–2.15 Å, 1 Zn at 2.19 Å
O ×2; neighbours 5 Mg at 2.00–2.10 Å
O ×4; neighbours 6 Mg at 2.07–2.17 Å
O ×1; neighbours 4 Mg at 2.01–2.15 Å, 2 Zn at 2.07 Å
O ×1; neighbours 1 C at 1.21 Å, 4 Mg at 2.32 Å
O ×1; neighbours 6 Mg at 2.07–2.12 Å
O ×1; neighbours 6 Mg at 2.01–2.14 Å
O ×2; neighbours 1 Zn at 2.01 Å, 4 Mg at 2.06–2.12 Å
O ×2; neighbours 6 Mg at 2.07–2.16 Å
Volume 300.2 Å³ per formula unit, formation energy -8541 kJ/mol

PmErO3
Space group Pm-3m (No. 221), 5 atoms in the conventional cell
Cell: a = 4.230 Å
Pm ×1; neighbours 12 O at 2.99 Å
Er ×1; neighbours 6 O at 2.11 Å
O ×3; neighbours 2 Er at 2.11 Å, 4 Pm at 2.99 Å
Volume 75.7 Å³ per formula unit, formation energy -1554 kJ/mol
Same arrangement of atoms: KTbO3, RbHgO3, RbMoO3, RbNiO3